Crystal structures (computed, machine-learned potential, ±0.05 eV per atom)

RbNbGeO5
Space group P2_12_12_1 (No. 19), 96 atoms in the conventional cell
Cell: a = 7.376 Å, b = 10.320 Å, c = 20.628 Å
Rb ×4 at 0.7519 0.8818 0.3507; neighbours 9 O at 2.93–3.53 Å
Rb ×4 at 0.7525 0.1622 0.1582; neighbours 9 O at 2.89–3.72 Å
Rb ×4 at 0.6604 0.8746 0.0111; neighbours 12 O at 2.86–3.64 Å
Nb ×4 at 0.7719 0.5207 0.3997; neighbours 6 O at 1.88–2.06 Å
Nb ×4 at 0.9827 0.7761 0.4989; neighbours 6 O at 1.86–2.10 Å
Nb ×4 at 0.7120 0.5125 0.0747; neighbours 6 O at 1.86–2.09 Å
Ge ×4 at 0.9713 0.7571 0.1465; neighbours 4 O at 1.72–1.76 Å
Ge ×4 at 0.7052 0.6177 0.2316; neighbours 4 O at 1.71–1.77 Å
Ge ×4 at 0.6085 0.2172 0.3509; neighbours 4 O at 1.71–1.76 Å
O ×4 at 0.5656 0.5925 0.5620; neighbours 2 Nb at 1.95–1.98 Å, 3 Rb at 2.94–3.48 Å
O ×4 at 0.7342 0.5899 0.3124; neighbours 1 Ge at 1.71 Å, 1 Nb at 1.96 Å, 2 Rb at 3.12–3.72 Å
O ×4 at 0.4827 0.6151 0.0915; neighbours 1 Ge at 1.72 Å, 1 Nb at 2.03 Å, 3 Rb at 3.19–3.41 Å
O ×4 at 0.4832 0.6809 0.2260; neighbours 2 Ge at 1.76 Å, 1 Rb at 2.96 Å
O ×4 at 0.8576 0.6848 0.0836; neighbours 1 Ge at 1.72 Å, 1 Nb at 2.09 Å, 2 Rb at 2.86–3.03 Å
O ×4 at 0.8477 0.7530 0.2190; neighbours 2 Ge at 1.75 Å, 1 Rb at 3.10 Å
O ×4 at 0.7369 0.8156 0.5016; neighbours 2 Nb at 1.86–2.10 Å, 3 Rb at 3.19–3.29 Å
O ×4 at 0.9278 0.6566 0.4230; neighbours 2 Nb at 1.88–2.03 Å, 2 Rb at 2.89–3.05 Å
O ×4 at 0.2088 0.9407 0.0140; neighbours 2 Nb at 1.89–1.97 Å, 2 Rb at 3.31–3.40 Å
O ×4 at 0.5574 0.6135 0.4307; neighbours 2 Nb at 1.92–1.96 Å, 3 Rb at 2.97–3.53 Å
O ×4 at 0.1673 0.6644 0.1609; neighbours 2 Ge at 1.76 Å, 2 Rb at 2.99–3.57 Å
O ×4 at 0.7421 0.4978 0.1749; neighbours 1 Ge at 1.72 Å, 1 Nb at 2.08 Å, 1 Rb at 3.48 Å
O ×4 at 0.0169 0.9175 0.1311; neighbours 1 Ge at 1.72 Å, 1 Nb at 1.99 Å, 2 Rb at 3.24–3.64 Å
O ×4 at 0.5938 0.3754 0.3743; neighbours 1 Ge at 1.71 Å, 1 Nb at 2.06 Å, 1 Rb at 3.02 Å
O ×4 at 0.9290 0.6363 0.5670; neighbours 2 Nb at 1.86–2.05 Å, 2 Rb at 2.93–3.11 Å
Volume 130.9 Å³ per formula unit, formation energy -19.66 eV per formula unit

---

ZnCrSiO5
Space group P1 (No. 1), 16 atoms in the conventional cell
Cell: a = 5.213 Å, b = 5.325 Å, c = 6.970 Å, α = 107.29 °, β = 107.49 °, γ = 99.35 °
Zn ×1 at 0.2738 0.1242 0.7620; neighbours 5 O at 2.00–2.14 Å
Zn ×1 at 0.7386 0.8611 0.2687; neighbours 5 O at 1.99–2.30 Å
Cr ×1 at 0.9911 0.4983 0.4982; neighbours 6 O at 1.72–1.98 Å
Cr ×1 at 0.0141 0.4895 0.0007; neighbours 6 O at 1.72–1.97 Å
Si ×1 at 0.6854 0.8577 0.7677; neighbours 4 O at 1.61–1.65 Å
Si ×1 at 0.3222 0.1312 0.2636; neighbours 4 O at 1.62–1.65 Å
O ×1 at 0.7807 0.7333 0.9543; neighbours 1 Si at 1.61 Å, 1 Cr at 1.95 Å, 1 Zn at 2.18 Å
O ×1 at 0.8752 0.8290 0.6179; neighbours 1 Si at 1.63 Å, 1 Cr at 1.98 Å, 1 Zn at 2.13 Å
O ×1 at 0.2444 0.2470 0.0699; neighbours 1 Si at 1.62 Å, 1 Cr at 1.97 Å, 1 Zn at 2.11 Å
O ×1 at 0.1115 0.1651 0.3962; neighbours 1 Si at 1.63 Å, 1 Cr at 1.98 Å, 1 Zn at 2.07 Å
O ×1 at 0.6456 0.2618 0.4287; neighbours 1 Si at 1.62 Å, 1 Cr at 1.85 Å, 1 Zn at 2.30 Å
O ×1 at 0.3274 0.8095 0.1752; neighbours 1 Si at 1.65 Å, 1 Cr at 1.93 Å, 1 Zn at 1.99 Å
O ×1 at 0.3532 0.7416 0.6252; neighbours 1 Si at 1.62 Å, 1 Cr at 1.88 Å, 1 Zn at 2.14 Å
O ×1 at 0.6924 0.1811 0.8721; neighbours 1 Si at 1.65 Å, 1 Cr at 1.91 Å, 1 Zn at 2.02 Å
O ×1 at 0.9152 0.5559 0.2598; neighbours 2 Cr at 1.72–1.97 Å, 1 Zn at 1.99 Å
O ×1 at 0.0970 0.4324 0.7728; neighbours 2 Cr at 1.72–1.98 Å, 1 Zn at 2.00 Å
Volume 84.7 Å³ per formula unit, formation energy -18.79 eV per formula unit

---

La5Ni6In11
Space group Cmmm (No. 65), 44 atoms in the conventional cell
Cell: a = 14.598 Å, b = 14.670 Å, c = 4.414 Å
La ×8 at 0.3608 0.1723 0.5000; neighbours 4 Ni at 2.87–4.07 Å, 10 In at 3.24–3.52 Å, 5 La at 3.96–5.06 Å
La ×2 at 0.5000 0.5000 0.0000; neighbours 8 Ni at 3.25 Å, 10 In at 3.33–3.58 Å, 2 La at 4.41 Å
In ×8 at 0.3101 0.3454 0.0000; neighbours 2 Ni at 2.70 Å, 5 In at 2.97–3.30 Å, 5 La at 3.34–3.58 Å
In ×4 at 0.6928 0.5000 0.5000; neighbours 2 Ni at 2.59 Å, 6 In at 3.05–3.16 Å, 4 La at 3.52–3.58 Å
In ×4 at 0.1627 0.5000 0.0000; neighbours 2 Ni at 2.72 Å, 6 In at 3.05–3.24 Å, 4 La at 3.37 Å
In ×4 at 0.5000 0.2729 0.0000; neighbours 5 Ni at 2.67–2.83 Å, 2 In at 2.97 Å, 5 La at 3.33 Å
In ×2 at 0.5000 0.0000 0.5000; neighbours 4 Ni at 2.58 Å, 4 In at 3.24 Å, 4 La at 3.24 Å
Ni ×8 at 0.4162 0.3604 0.5000; neighbours 1 Ni at 2.45 Å, 5 In at 2.59–2.83 Å, 4 La at 2.87–4.07 Å
Ni ×4 at 0.5000 0.0908 0.0000; neighbours 5 In at 2.58–2.72 Å, 1 Ni at 2.67 Å, 4 La at 3.23 Å
Volume 472.6 Å³ per formula unit, formation energy -12.00 eV per formula unit

---

Ca16Sb11
Space group P-42_1m (No. 113), 54 atoms in the conventional cell
Cell: a = 12.146 Å, c = 11.316 Å
Ca ×2 at 0.0000 0.5000 0.1324; neighbours 4 Sb at 3.03–3.15 Å, 9 Ca at 3.97–4.25 Å
Ca ×4 at 0.1328 0.3672 0.5015; neighbours 4 Sb at 3.04–3.15 Å, 9 Ca at 3.78–4.38 Å
Ca ×8 at 0.2931 0.4122 0.9989; neighbours 6 Sb at 3.21–3.38 Å, 8 Ca at 3.53–4.19 Å
Ca ×2 at 0.0000 0.5000 0.7819; neighbours 6 Sb at 3.12–3.73 Å, 7 Ca at 3.73–3.97 Å
Ca ×8 at 0.4243 0.2907 0.2884; neighbours 6 Sb at 3.05–3.61 Å, 8 Ca at 3.69–4.38 Å
Ca ×8 at 0.0690 0.7966 0.3173; neighbours 5 Sb at 3.12–3.38 Å, 8 Ca at 3.73–4.25 Å
Sb ×4 at 0.0000 0.0000 0.1527; neighbours 8 Ca at 3.11–3.24 Å
Sb ×4 at 0.3551 0.1449 0.0388; neighbours 8 Ca at 3.15–3.44 Å
Sb ×4 at 0.3734 0.1266 0.4856; neighbours 7 Ca at 3.05–3.73 Å
Sb ×4 at 0.1627 0.3373 0.2367; neighbours 8 Ca at 3.03–3.38 Å
Sb ×4 at 0.1813 0.3187 0.7625; neighbours 8 Ca at 3.07–3.44 Å
Sb ×2 at 0.0000 0.0000 0.5000; neighbours 8 Ca at 3.33–3.61 Å
Volume 834.7 Å³ per formula unit, formation energy -31.03 eV per formula unit